## Crystal structure (calculated, ±0.03 eV/atom)

Y3Al5O12
Space group Ia-3d (No. 230), 160 atoms in the conventional cell
Cell: a = 11.965 Å
Y ×24 at 0.7500 0.8750 0.0000; neighbours 8 O at 2.30–2.43 Å
Al ×24 at 0.2500 0.6250 0.5000; neighbours 4 O at 1.76 Å
Al ×16 at 0.0000 0.5000 0.0000; neighbours 6 O at 1.92 Å
O ×96 at 0.3008 0.7806 0.1010; neighbours 2 Al at 1.76–1.92 Å, 2 Y at 2.30–2.43 Å
Volume 214.1 Å³ per formula unit, formation energy -3.736 eV/atom
Same arrangement of atoms: Tm3Al5O12, Dy3Ga5O12, Er3Ga5O12, Er3Al5O12